Crystal structure (calculated, ±3 kJ/mol per atom)

InVTe2O8
Space group P2_1/c (No. 14), 48 atoms in the conventional cell
Cell: a = 7.884 Å, b = 5.127 Å, c = 17.882 Å, β = 111.85 °
V ×4 at 0.7830 0.2024 0.4263; neighbours 4 O at 1.62–1.83 Å
In ×4 at 0.4763 0.7243 0.3244; neighbours 6 O at 2.06–2.20 Å
Te ×4 at 0.1522 0.2412 0.2206; neighbours 4 O at 1.85–2.14 Å
Te ×4 at 0.2943 0.1449 0.4312; neighbours 3 O at 1.88–1.91 Å
O ×4 at 0.2285 0.5330 0.2856; neighbours 1 Te at 1.85 Å, 1 In at 2.06 Å
O ×4 at 0.4680 0.8934 0.4309; neighbours 1 Te at 1.88 Å, 1 In at 2.11 Å
O ×4 at 0.7399 0.9284 0.3590; neighbours 1 V at 1.80 Å, 1 Te at 2.14 Å, 1 In at 2.20 Å
O ×4 at 0.6170 0.5667 0.2514; neighbours 1 Te at 1.92 Å, 2 In at 2.16 Å
O ×4 at 0.5960 0.3935 0.4027; neighbours 1 V at 1.69 Å, 1 In at 2.18 Å
O ×4 at 0.1405 0.0623 0.3230; neighbours 2 Te at 1.91–2.08 Å
O ×4 at 0.1579 0.9141 0.4704; neighbours 1 V at 1.83 Å, 1 Te at 1.90 Å
O ×4 at 0.9466 0.3729 0.4170; neighbours 1 V at 1.62 Å
Volume 167.7 Å³ per formula unit, formation energy -1957 kJ/mol